# Crystal structures (calculated, ±1.2 kcal/mol per atom)

Na3Mg2W3O12
Space group C2/c (No. 15), 80 atoms in the conventional cell
Cell: a = 12.051 Å, b = 13.263 Å, c = 7.099 Å, β = 112.93 °
Na ×4 at 0.5000 0.7347 0.7500; neighbours 6 O at 2.28–2.41 Å
Na ×4 at 0.5000 0.5000 0.5000; neighbours 6 O at 2.40–2.56 Å
Na ×4 at 0.5000 0.0287 0.7500; neighbours 6 O at 2.45–2.56 Å
Mg ×8 at 0.2904 0.8419 0.8782; neighbours 6 O at 2.04–2.23 Å
W ×4 at 0.5000 0.2804 0.7500; neighbours 4 O at 1.82–1.86 Å
W ×8 at 0.7286 0.1135 0.6216; neighbours 4 O at 1.74–1.81 Å
O ×8 at 0.7266 0.1824 0.8403; neighbours 1 W at 1.81 Å, 2 Mg at 2.11–2.23 Å
O ×8 at 0.3251 0.8249 0.6207; neighbours 1 W at 1.78 Å, 1 Mg at 2.04 Å, 1 Na at 2.28 Å
O ×8 at 0.8796 0.0850 0.6837; neighbours 1 W at 1.74 Å, 3 Na at 2.39–2.56 Å
O ×8 at 0.6101 0.3681 0.7262; neighbours 1 W at 1.82 Å, 1 Mg at 2.04 Å, 1 Na at 2.40 Å
O ×8 at 0.5276 0.1896 0.9631; neighbours 1 W at 1.86 Å, 1 Mg at 2.08 Å, 2 Na at 2.41–2.56 Å
O ×8 at 0.3463 0.9946 0.9044; neighbours 1 W at 1.79 Å, 1 Mg at 2.12 Å, 2 Na at 2.45–2.53 Å
Volume 261.2 Å³ per formula unit, formation energy -1096 kcal/mol

NpMo2O8
Space group Pbca (No. 61), 88 atoms in the conventional cell
Cell: a = 9.426 Å, b = 14.166 Å, c = 10.150 Å
Np ×8 at 0.7745 0.3908 0.4663; neighbours 8 O at 2.29–2.38 Å
Mo ×8 at 0.5064 0.0599 0.2249; neighbours 4 O at 1.76–1.79 Å
Mo ×8 at 0.6921 0.3504 0.1045; neighbours 4 O at 1.76 Å
O ×8 at 0.8858 0.1224 0.1760; neighbours 1 Mo at 1.76 Å, 1 Np at 2.38 Å
O ×8 at 0.7595 0.4648 0.0755; neighbours 1 Mo at 1.77 Å, 1 Np at 2.35 Å
O ×8 at 0.6299 0.0110 0.3362; neighbours 1 Mo at 1.76 Å, 1 Np at 2.34 Å
O ×8 at 0.7370 0.3193 0.2671; neighbours 1 Mo at 1.76 Å, 1 Np at 2.29 Å
O ×8 at 0.5894 0.1364 0.1081; neighbours 1 Mo at 1.79 Å, 1 Np at 2.29 Å
O ×8 at 0.7739 0.2295 0.4959; neighbours 1 Mo at 1.76 Å, 1 Np at 2.31 Å
O ×8 at 0.5831 0.4677 0.3564; neighbours 1 Mo at 1.76 Å, 1 Np at 2.38 Å
O ×8 at 0.5069 0.3523 0.0797; neighbours 1 Mo at 1.76 Å, 1 Np at 2.31 Å
Volume 169.4 Å³ per formula unit, formation energy -612 kcal/mol

BeTiCo2
Space group Fm-3m (No. 225), 16 atoms in the conventional cell
Cell: a = 5.593 Å
Ti ×4 at 0.0000 0.0000 0.0000; neighbours 8 Co at 2.42 Å, 6 Be at 2.80 Å, 12 Ti at 3.96 Å
Be ×4 at 0.5000 0.5000 0.5000; neighbours 8 Co at 2.42 Å, 6 Ti at 2.80 Å
Co ×8 at 0.7500 0.2500 0.2500; neighbours 4 Ti at 2.42 Å, 4 Be at 2.42 Å, 6 Co at 2.80 Å
Volume 43.7 Å³ per formula unit, formation energy -37 kcal/mol
Same arrangement of atoms: TaMn2Al, LuRh2Sn, UTc2Ga, TmPaTc2

Li4Co3O7
Space group P-1 (No. 2), 28 atoms in the conventional cell
Cell: a = 2.799 Å, b = 4.916 Å, c = 16.164 Å, α = 91.94 °, β = 94.84 °, γ = 90.03 °
Li ×1 at 0.5000 0.5000 0.0000; neighbours 6 O at 2.12–2.15 Å
Li ×2 at 0.0645 0.3557 0.1418; neighbours 6 O at 1.96–2.15 Å
Li ×2 at 0.6453 0.2207 0.2860; neighbours 6 O at 2.05–2.10 Å
Li ×2 at 0.2153 0.0728 0.4285; neighbours 6 O at 2.07 Å
Li ×1 at 0.0000 0.0000 0.0000; neighbours 6 O at 2.01–2.03 Å
Co ×2 at 0.4225 0.1355 0.8595; neighbours 6 O at 1.77–1.96 Å
Co ×2 at 0.1463 0.7186 0.2864; neighbours 6 O at 1.90–1.92 Å
Co ×2 at 0.7155 0.5732 0.4288; neighbours 6 O at 1.91 Å
O ×2 at 0.9613 0.3033 0.9196; neighbours 2 Co at 1.86–1.90 Å, 4 Li at 1.97–2.12 Å
O ×2 at 0.5360 0.1573 0.0792; neighbours 1 Co at 1.77 Å, 5 Li at 1.96–2.15 Å
O ×2 at 0.1141 0.0090 0.2119; neighbours 3 Co at 1.90–1.93 Å, 3 Li at 2.08–2.10 Å
O ×2 at 0.6801 0.8694 0.3550; neighbours 3 Co at 1.91 Å, 3 Li at 2.07–2.09 Å
O ×2 at 0.2488 0.7226 0.4971; neighbours 3 Co at 1.91 Å, 3 Li at 2.08 Å
O ×2 at 0.8179 0.5767 0.6392; neighbours 3 Co at 1.91 Å, 3 Li at 2.07 Å
O ×2 at 0.3860 0.4300 0.7805; neighbours 3 Co at 1.90–1.96 Å, 3 Li at 2.05–2.15 Å
Volume 110.7 Å³ per formula unit, formation energy -558 kcal/mol